Relaxed crystal structures (computed, from a machine-learned potential, ±0.03 eV per atom)

### NaCu2O2
Space group Pnma (No. 62), 20 atoms in the conventional cell
Cell: a = 6.165 Å, b = 2.923 Å, c = 13.012 Å
Na ×4; neighbours 5 O at 2.30–2.36 Å
Cu ×4; neighbours 4 O at 1.96–1.98 Å
Cu ×4; neighbours 2 O at 1.84 Å
O ×4; neighbours 3 Cu at 1.85–1.98 Å, 3 Na at 2.34 Å
O ×4; neighbours 3 Cu at 1.84–1.96 Å, 2 Na at 2.30 Å
Volume 58.6 Å³ per formula unit, formation energy -5.32 eV per formula unit

---

### Na3CuO3
Space group P4_2/mnm (No. 136), 28 atoms in the conventional cell
Cell: a = 9.195 Å, c = 4.384 Å
Na ×8; neighbours 5 O at 2.22–2.98 Å
Na ×4; neighbours 4 O at 2.26–2.31 Å
Cu ×4; neighbours 4 O at 1.82–1.88 Å
O ×4; neighbours 2 Cu at 1.88 Å, 4 Na at 2.31–2.54 Å
O ×8; neighbours 1 Cu at 1.82 Å, 5 Na at 2.22–2.98 Å
Volume 92.7 Å³ per formula unit, formation energy -9.21 eV per formula unit
Same arrangement of atoms: Na3CoO3, Na3AuO3

Relaxed crystal structures (±0.7 kcal/mol per atom)

Na3CuO2
Space group R-3c (No. 167), 36 atoms in the conventional cell
Cell: a = 6.620 Å, c = 13.623 Å
Na ×18 at 0.4086 0.0753 0.5833; neighbours 4 O at 2.35–2.58 Å
Cu ×6 at 0.3333 0.6667 0.6667; neighbours 2 O at 1.80 Å
O ×12 at 0.0000 0.0000 0.3681; neighbours 1 Cu at 1.80 Å, 6 Na at 2.35–2.58 Å
Volume 86.2 Å³ per formula unit, formation energy -178 kcal/mol
Same arrangement of atoms: Na3AuS2

Na2CuO2
Space group P2_1/m (No. 11), 10 atoms in the conventional cell
Cell: a = 5.640 Å, b = 2.891 Å, c = 8.072 Å, β = 109.08 °
Na ×2 at 0.3901 0.7500 0.1211; neighbours 5 O at 2.29–2.52 Å
Na ×2 at 0.3274 0.7500 0.5590; neighbours 4 O at 2.26–2.36 Å
Cu ×2 at 0.9778 0.7500 0.2401; neighbours 4 O at 1.94–1.99 Å
O ×2 at 0.2320 0.2500 0.3177; neighbours 2 Cu at 1.99 Å, 5 Na at 2.34–2.52 Å
O ×2 at 0.7354 0.2500 0.1790; neighbours 2 Cu at 1.94 Å, 4 Na at 2.26–2.35 Å
Volume 62.2 Å³ per formula unit, formation energy -144 kcal/mol

Na5CuO4
Space group Pmmn (No. 59), 20 atoms in the conventional cell, origin choice 2
Cell: a = 7.040 Å, b = 7.449 Å, c = 5.316 Å
Na ×8 at 0.5130 0.5545 0.7590; neighbours 4 O at 2.26–2.41 Å
Na ×2 at 0.2500 0.7500 0.3341; neighbours 4 O at 2.29–2.31 Å
Cu ×2 at 0.7500 0.7500 0.2964; neighbours 4 O at 1.89–1.92 Å
O ×4 at 0.7500 0.5202 0.4610; neighbours 1 Cu at 1.92 Å, 5 Na at 2.26–2.31 Å
O ×4 at 0.9735 0.7500 0.0992; neighbours 1 Cu at 1.89 Å, 5 Na at 2.31–2.41 Å
Volume 139.4 Å³ per formula unit, formation energy -285 kcal/mol